# Relaxed crystal structures (calculated, ±0.03 eV/atom)

### AlCr2O4
Space group C2 (No. 5), 28 atoms in the conventional cell
Cell: a = 6.973 Å, b = 10.071 Å, c = 5.049 Å, β = 129.90 °
Al ×2 at 0.0000 0.0680 0.5000; neighbours 6 O at 1.89–2.00 Å
Al ×2 at 0.5000 0.4251 0.0000; neighbours 6 O at 1.88–2.04 Å
Cr ×4 at 0.5000 0.0032 0.3022; neighbours 4 O at 1.94–1.96 Å, 1 Cr at 2.00 Å
Cr ×4 at 0.2346 0.2495 0.2300; neighbours 4 O at 1.83–2.03 Å, 1 Cr at 2.52 Å
O ×4 at 0.8278 0.0831 0.0226; neighbours 2 Al at 1.89–2.04 Å, 2 Cr at 1.94–1.98 Å
O ×4 at 0.6802 0.4163 0.4891; neighbours 2 Al at 1.92–2.00 Å, 2 Cr at 1.96–2.03 Å
O ×4 at 0.7801 0.3483 0.0859; neighbours 2 Cr at 1.83–1.96 Å, 1 Al at 1.88 Å
O ×4 at 0.2788 0.1534 0.5759; neighbours 2 Cr at 1.84–1.96 Å, 1 Al at 1.93 Å
Volume 68.0 Å³ per formula unit, formation energy -2.177 eV/atom

### AlCr2O4
Space group Fd-3m (No. 227), 56 atoms in the conventional cell, origin choice 2
Cell: a = 8.169 Å
Al ×8 at 0.8750 0.3750 0.8750; neighbours 4 O at 1.78 Å
Cr ×16 at 0.5000 0.5000 0.0000; neighbours 6 O at 2.03 Å
O ×32 at 0.5010 0.0010 0.7490; neighbours 1 Al at 1.78 Å, 3 Cr at 2.03 Å
Volume 68.1 Å³ per formula unit, formation energy -2.536 eV/atom

### Al2Cr2O7
Space group P1 (No. 1), 22 atoms in the conventional cell
Cell: a = 6.276 Å, b = 6.297 Å, c = 6.313 Å, α = 71.95 °, β = 71.68 °, γ = 71.61 °
Al ×1 at 0.5686 0.9168 0.5164; neighbours 6 O at 1.83–2.06 Å
Al ×1 at 0.5074 0.5632 0.0232; neighbours 4 O at 1.74–1.79 Å
Al ×1 at 0.9972 0.6028 0.3910; neighbours 6 O at 1.84–1.95 Å
Al ×1 at 0.4111 0.5383 0.5452; neighbours 6 O at 1.80–2.03 Å
Cr ×1 at 0.0539 0.4496 0.9730; neighbours 6 O at 1.75–2.13 Å
Cr ×1 at 0.0258 0.0677 0.5164; neighbours 4 O at 1.72–1.84 Å
Cr ×1 at 0.4797 0.1112 0.8836; neighbours 6 O at 1.80–2.05 Å
Cr ×1 at 0.8754 0.0333 0.0685; neighbours 6 O at 1.77–2.00 Å
O ×1 at 0.3194 0.6033 0.2844; neighbours 3 Al at 1.74–1.92 Å
O ×1 at 0.6809 0.6212 0.4783; neighbours 3 Al at 1.81–1.86 Å
O ×1 at 0.8227 0.1132 0.7726; neighbours 3 Cr at 1.76–2.05 Å
O ×1 at 0.3892 0.4455 0.8744; neighbours 2 Al at 1.79–1.95 Å, 2 Cr at 1.99 Å
O ×1 at 0.9864 0.7241 0.0722; neighbours 2 Cr at 1.84–1.90 Å, 1 Al at 1.93 Å
O ×1 at 0.5775 0.0360 0.1708; neighbours 2 Cr at 1.77–1.97 Å, 1 Al at 2.06 Å
O ×1 at 0.0738 0.5286 0.6781; neighbours 1 Cr at 1.75 Å, 2 Al at 1.90–2.03 Å
O ×1 at 0.4883 0.2105 0.5810; neighbours 1 Cr at 1.80 Å, 2 Al at 1.90–1.92 Å
O ×1 at 0.7717 0.3689 0.0655; neighbours 1 Al at 1.76 Å, 2 Cr at 1.86–2.00 Å
O ×1 at 0.0698 0.3207 0.3232; neighbours 2 Cr at 1.72–2.13 Å, 1 Al at 1.84 Å
O ×1 at 0.5614 0.8186 0.8305; neighbours 2 Al at 1.75–1.88 Å, 1 Cr at 1.86 Å
O ×1 at 0.8880 0.9271 0.3974; neighbours 2 Cr at 1.84–1.99 Å, 2 Al at 1.92–1.95 Å
O ×1 at 0.2798 0.8716 0.5634; neighbours 1 Cr at 1.73 Å, 2 Al at 1.84–2.02 Å
O ×1 at 0.1719 0.1278 0.9911; neighbours 3 Cr at 1.82–2.00 Å
Volume 109.3 Å³ per formula unit, formation energy -2.577 eV/atom

### AlCrO3
Space group Pna2_1 (No. 33), 20 atoms in the conventional cell
Cell: a = 5.055 Å, b = 4.906 Å, c = 7.059 Å
Al ×4 at 0.9774 0.9996 0.2936; neighbours 6 O at 1.85–1.98 Å
Cr ×4 at 0.5431 0.0013 0.5081; neighbours 6 O at 1.93–2.06 Å
O ×4 at 0.4174 0.6305 0.5560; neighbours 2 Al at 1.87–1.98 Å, 2 Cr at 1.96–2.03 Å
O ×4 at 0.2580 0.1997 0.3901; neighbours 2 Al at 1.85–1.97 Å, 2 Cr at 1.93–2.01 Å
O ×4 at 0.3746 0.1520 0.7522; neighbours 2 Al at 1.88–1.95 Å, 2 Cr at 2.00–2.06 Å
Volume 43.8 Å³ per formula unit, formation energy -2.835 eV/atom


# Relaxed crystal structures (±3 kJ/mol per atom)

Al2Cr3Si3O12
Space group R3c (No. 161), 240 atoms in the conventional cell
Cell: a = 16.455 Å, c = 9.947 Å
Al ×18 at 0.5005 0.0021 0.5000
Al ×6 at 0.3333 0.6667 0.1657
Cr ×18 at 0.3887 0.3861 0.7545
Cr ×18 at 0.5460 0.3428 0.5729
Si ×18 at 0.2971 0.4626 0.5872
Si ×18 at 0.4557 0.2891 0.9136
O ×18 at 0.3988 0.1962 0.0060
O ×18 at 0.3507 0.5818 0.2801
O ×18 at 0.5390 0.0816 0.1537
O ×18 at 0.7642 0.7258 0.1124
O ×18 at 0.5696 0.6249 0.0589
O ×18 at 0.5141 0.6053 0.5891
O ×18 at 0.5664 0.7251 0.2460
O ×18 at 0.5760 0.3374 0.2260
Volume 194.4 Å³ per formula unit, formation energy -5432 kJ/mol

Sr4Al6CrO16
Space group I-4m2 (No. 119), 54 atoms in the conventional cell
Cell: a = 9.367 Å, c = 9.522 Å
Sr ×8 at 0.7564 0.2564 0.7500
Al ×8 at 0.2485 0.5000 0.4968
Al ×2 at 0.0000 0.5000 0.7500
Al ×2 at 0.5000 0.0000 0.7500
Cr ×2 at 0.5000 0.5000 0.0000
O ×8 at 0.3444 0.0000 0.1536
O ×8 at 0.5000 0.1640 0.6651
O ×8 at 0.3383 0.6617 0.5000
O ×8 at 0.3558 0.5000 0.8986
Volume 417.8 Å³ per formula unit, formation energy -8449 kJ/mol

Sr4Al6CrO16
Space group Pna2_1 (No. 33), 108 atoms in the conventional cell
Cell: a = 9.456 Å, b = 13.295 Å, c = 13.255 Å
Sr ×4 at 0.4677 0.4949 0.2097
Sr ×4 at 0.9705 0.2316 0.9861
Sr ×4 at 0.0260 0.4940 0.7557
Sr ×4 at 0.4602 0.2150 0.4849
Al ×4 at 0.2579 0.3725 0.6140
Al ×4 at 0.0006 0.2446 0.7366
Al ×4 at 0.2615 0.6246 0.6122
Al ×4 at 0.2618 0.8748 0.8638
Al ×4 at 0.2420 0.1257 0.8605
Al ×4 at 0.4888 0.2475 0.2379
Cr ×4 at 0.7007 0.0109 0.9944
O ×4 at 0.7707 0.0014 0.6468
O ×4 at 0.3976 0.1690 0.1570
O ×4 at 0.9207 0.8282 0.6582
O ×4 at 0.8594 0.0491 0.0340
O ×4 at 0.2082 0.5737 0.9029
O ×4 at 0.8857 0.4561 0.5878
O ×4 at 0.7641 0.4998 0.8274
O ×4 at 0.9267 0.1756 0.6377
O ×4 at 0.1118 0.3932 0.9500
O ×4 at 0.5760 0.1661 0.3182
O ×4 at 0.8854 0.6699 0.1823
O ×4 at 0.1110 0.6864 0.3130
O ×4 at 0.2349 0.1607 0.9864
O ×4 at 0.1042 0.8271 0.8183
O ×4 at 0.7738 0.6627 0.9895
O ×4 at 0.0729 0.1530 0.8152
Volume 416.6 Å³ per formula unit, formation energy -8466 kJ/mol

AlCrW2O8
Space group P1 (No. 1), 12 atoms in the conventional cell
Cell: a = 4.874 Å, b = 5.626 Å, c = 6.436 Å, α = 65.04 °, β = 85.51 °, γ = 72.01 °
Al ×1 at 0.5385 0.0976 0.4173
Cr ×1 at 0.0302 0.0949 0.7715
W ×1 at 0.2936 0.6110 0.5991
W ×1 at 0.7648 0.5864 0.9349
O ×1 at 0.3535 0.9008 0.3551
O ×1 at 0.2695 0.3201 0.5156
O ×1 at 0.3770 0.7857 0.8012
O ×1 at 0.1348 0.3918 0.9026
O ×1 at 0.8327 0.8253 0.0162
O ×1 at 0.6780 0.3321 0.1914
O ×1 at 0.6742 0.4001 0.7250
O ×1 at 0.8531 0.8503 0.5915
Volume 151.9 Å³ per formula unit, formation energy -2627 kJ/mol

AlCrW2O8
Space group P2/c (No. 13), 24 atoms in the conventional cell
Cell: a = 4.900 Å, b = 5.418 Å, c = 10.104 Å, β = 116.16 °
Al ×2 at 0.5000 0.3691 0.2500
Cr ×2 at 0.0000 0.3608 0.7500
W ×4 at 0.2153 0.8596 0.9921
O ×4 at 0.7664 0.6298 0.3657
O ×4 at 0.3047 0.1165 0.8897
O ×4 at 0.2801 0.3830 0.3639
O ×4 at 0.7805 0.1406 0.3709
Volume 120.4 Å³ per formula unit, formation energy -2827 kJ/mol

Y3Al3Cr2O12
Space group Ia-3d (No. 230), 160 atoms in the conventional cell
Cell: a = 12.090 Å
Y ×24 at 0.1250 0.0000 0.2500
Al ×24 at 0.3750 0.0000 0.2500
Cr ×16 at 0.0000 0.0000 0.0000
O ×96 at 0.0974 0.1958 0.2809
Volume 220.9 Å³ per formula unit, formation energy -6669 kJ/mol